# Relaxed crystal structures (computed, ±0.05 eV per atom)

VH6O3F3
Space group P1 (No. 1), 13 atoms in the conventional cell
Cell: a = 5.121 Å, b = 5.323 Å, c = 7.488 Å, α = 90.39 °, β = 107.36 °, γ = 116.88 °
V ×1; neighbours 3 F at 1.72–2.38 Å, 3 O at 1.76–1.82 Å
H ×1
H ×1; neighbours 1 H at 0.74 Å
H ×1; neighbours 1 H at 0.74 Å
H ×1; neighbours 1 H at 0.74 Å
H ×1
H ×1; neighbours 1 H at 0.74 Å
O ×1; neighbours 1 O at 1.42 Å, 1 V at 1.76 Å
O ×1; neighbours 1 O at 1.42 Å, 1 V at 1.82 Å
O ×1; neighbours 1 F at 1.44 Å, 1 V at 1.82 Å
F ×1; neighbours 1 O at 1.44 Å, 1 V at 2.38 Å
F ×1; neighbours 1 V at 1.72 Å
F ×1; neighbours 1 V at 1.72 Å
Volume 171.3 Å³ per formula unit, formation energy -9.93 eV per formula unit

MgCe2Se4
Space group Pnma (No. 62), 28 atoms in the conventional cell
Cell: a = 13.537 Å, b = 4.120 Å, c = 14.364 Å
Ce ×4; neighbours 6 Se at 2.90–3.01 Å
Ce ×4; neighbours 6 Se at 2.86–3.07 Å
Mg ×4; neighbours 5 Se at 2.64–2.76 Å
Se ×4; neighbours 3 Mg at 2.64–2.75 Å, 2 Ce at 3.02 Å
Se ×4; neighbours 4 Ce at 2.93–3.01 Å
Se ×4; neighbours 3 Ce at 2.86–2.90 Å
Se ×4; neighbours 2 Mg at 2.76 Å, 3 Ce at 2.99–3.07 Å
Volume 200.3 Å³ per formula unit, formation energy -13.36 eV per formula unit

Na3MgSn3P5SO24
Space group P1 (No. 1), 111 atoms in the conventional cell
Cell: a = 8.634 Å, b = 8.648 Å, c = 22.000 Å, α = 90.17 °, β = 90.00 °, γ = 119.92 °
Na: neighbours 6 to 8 O at 2.27–2.99 Å
Mg: neighbours 6 O at 1.96–2.16 Å
Sn: neighbours 6 O at 1.97–2.14 Å
P: neighbours 4 O at 1.48–1.57 Å
S: neighbours 4 O at 1.43–1.50 Å
O: neighbours 0 to 1 P at 1.48–1.57 Å, 0 to 1 Mg at 1.96–2.16 Å, 0 to 2 Na at 2.27–2.99 Å, 0 to 1 S at 1.43–1.50 Å, 0 to 1 Sn at 1.97–2.14 Å
Volume 474.6 Å³ per formula unit, formation energy -87.71 eV per formula unit

Tb2Nb2O7
Space group I4_1md (No. 109), 44 atoms in the conventional cell
Cell: a = 7.210 Å, c = 10.386 Å
Tb ×8; neighbours 8 O at 2.22–2.51 Å
Nb ×8; neighbours 6 O at 1.98–2.18 Å
O ×16; neighbours 2 Nb at 1.98–2.12 Å, 2 Tb at 2.39–2.51 Å
O ×4; neighbours 2 Nb at 2.18 Å, 2 Tb at 2.37 Å
O ×4; neighbours 2 Nb at 1.99 Å, 2 Tb at 2.45 Å
O ×4; neighbours 4 Tb at 2.22 Å
Volume 135.0 Å³ per formula unit, formation energy -36.27 eV per formula unit

LiCoPO4
Space group P1 (No. 1), 14 atoms in the conventional cell
Cell: a = 4.866 Å, b = 4.918 Å, c = 8.751 Å, α = 84.82 °, β = 85.66 °, γ = 60.68 °
Li ×1; neighbours 4 O at 1.88–2.15 Å
Li ×1; neighbours 4 O at 1.90–2.12 Å
Co ×1; neighbours 4 O at 1.92–1.99 Å
Co ×1; neighbours 4 O at 1.93–2.00 Å
P ×1; neighbours 4 O at 1.53 Å
P ×1; neighbours 4 O at 1.53 Å
O ×1; neighbours 1 P at 1.53 Å, 1 Co at 1.92 Å, 1 Li at 2.07 Å
O ×1; neighbours 1 P at 1.53 Å, 1 Co at 1.93 Å, 1 Li at 2.09 Å
O ×1; neighbours 1 P at 1.53 Å, 1 Li at 1.90 Å, 1 Co at 2.00 Å
O ×1; neighbours 1 P at 1.54 Å, 1 Li at 1.91 Å, 1 Co at 1.98 Å
O ×1; neighbours 1 P at 1.54 Å, 1 Li at 1.88 Å, 1 Co at 1.99 Å
O ×1; neighbours 1 P at 1.54 Å, 1 Co at 1.97 Å, 1 Li at 2.12 Å
O ×1; neighbours 1 P at 1.53 Å, 1 Li at 1.90 Å, 1 Co at 1.99 Å
O ×1; neighbours 1 P at 1.54 Å, 1 Co at 1.97 Å, 1 Li at 2.15 Å
Volume 90.9 Å³ per formula unit, formation energy -15.75 eV per formula unit

Hf2N2O
Space group P2/c (No. 13), 20 atoms in the conventional cell
Cell: a = 5.783 Å, b = 5.473 Å, c = 7.889 Å, β = 94.54 °
Hf ×4; neighbours 3 N at 2.05–2.23 Å, 3 O at 2.11–2.29 Å
Hf ×4; neighbours 5 N at 2.09–2.29 Å, 1 O at 2.16 Å
N ×4; neighbours 4 Hf at 2.08–2.29 Å
N ×2; neighbours 4 Hf at 2.12–2.23 Å
N ×2; neighbours 4 Hf at 2.05–2.23 Å
O ×4; neighbours 4 Hf at 2.11–2.29 Å
Volume 62.2 Å³ per formula unit, formation energy -11.54 eV per formula unit

K2TlCl5O2
Space group P2_1/c (No. 14), 40 atoms in the conventional cell
Cell: a = 10.150 Å, b = 12.448 Å, c = 7.987 Å, β = 102.54 °
K ×4; neighbours 3 O at 3.02–3.28 Å, 6 Cl at 3.10–3.30 Å
K ×4; neighbours 3 O at 2.87–3.52 Å, 7 Cl at 3.04–3.56 Å
Tl ×4; neighbours 6 Cl at 2.49–2.77 Å
Cl ×4; neighbours 2 Tl at 2.69–2.77 Å, 3 K at 3.32–3.56 Å
Cl ×4; neighbours 1 Tl at 2.49 Å, 2 K at 3.12 Å
Cl ×4; neighbours 1 Tl at 2.52 Å, 2 K at 3.10–3.13 Å
Cl ×4; neighbours 1 Tl at 2.52 Å, 2 K at 3.04–3.10 Å
Cl ×4; neighbours 1 Tl at 2.55 Å, 4 K at 3.11–3.30 Å
O ×4; neighbours 3 K at 2.87–3.02 Å
O ×4; neighbours 3 K at 3.10–3.52 Å
Volume 246.3 Å³ per formula unit, formation energy -7.55 eV per formula unit

CuPb2I3O2
Space group P1 (No. 1), 64 atoms in the conventional cell
Cell: a = 13.172 Å, b = 13.246 Å, c = 13.290 Å, α = 109.62 °, β = 106.25 °, γ = 109.06 °
Cu: neighbours 3 to 4 I at 2.51–2.73 Å
Pb: neighbours 3 O at 2.12–2.30 Å, 1 to 4 I at 2.88–3.99 Å
I: neighbours 1 to 2 Cu at 2.51–2.73 Å, 0 to 1 I at 2.86–3.04 Å, 1 to 4 Pb at 2.88–3.99 Å
O: neighbours 3 Pb at 2.12–2.30 Å
Volume 232.0 Å³ per formula unit, formation energy -4.03 eV per formula unit

# Relaxed crystal structures (±1.2 kcal/mol per atom)

Na5W14O44
Space group P1 (No. 1), 63 atoms in the conventional cell
Cell: a = 7.263 Å, b = 7.296 Å, c = 18.403 Å, α = 96.14 °, β = 90.83 °, γ = 119.54 °
Na: neighbours 6 to 8 O at 2.16–3.04 Å
W: neighbours 4 to 6 O at 1.70–2.84 Å
O: neighbours 1 to 3 W at 1.70–2.84 Å, 0 to 2 Na at 2.16–3.04 Å
Volume 841.0 Å³ per formula unit, formation energy -3239 kcal/mol

---

Lu2Fe4Si9
Space group P-3m1 (No. 164), 15 atoms in the conventional cell
Cell: a = 3.934 Å, c = 15.640 Å
Lu ×2 at 0.3333 0.6667 0.7410; neighbours 8 Si at 2.81–3.09 Å, 6 Fe at 3.12–3.45 Å, 6 Lu at 3.93 Å
Fe ×2 at 0.3333 0.6667 0.0927; neighbours 10 Si at 2.31–2.69 Å, 3 Lu at 3.45 Å
Fe ×2 at 0.6667 0.3333 0.6042; neighbours 7 Si at 2.31–2.46 Å, 3 Lu at 3.12 Å
Si ×2 at 0.3333 0.6667 0.9331; neighbours 4 Fe at 2.31–2.50 Å, 6 Si at 2.50–2.64 Å, 1 Lu at 3.00 Å
Si ×2 at 0.6667 0.3333 0.4564; neighbours 4 Fe at 2.31–2.46 Å, 6 Si at 2.65 Å, 1 Lu at 3.09 Å
Si ×2 at 0.0000 0.0000 0.1531; neighbours 4 Si at 2.39–2.64 Å, 3 Fe at 2.46 Å, 3 Lu at 2.81 Å
Si ×2 at 0.0000 0.0000 0.6303; neighbours 3 Fe at 2.31 Å, 3 Si at 2.65 Å, 3 Lu at 2.86 Å
Si ×1 at 0.0000 0.0000 0.0000; neighbours 8 Si at 2.39–2.50 Å, 6 Fe at 2.69 Å
Volume 209.7 Å³ per formula unit, formation energy -75 kcal/mol
Same arrangement of atoms: Er2Fe4Si9

---

NdMn2Fe10
Space group Immm (No. 71), 26 atoms in the conventional cell
Cell: a = 4.733 Å, b = 8.482 Å, c = 8.566 Å
Nd ×2 at 0.0000 0.0000 0.0000; neighbours 18 Fe at 3.02–3.24 Å, 2 Mn at 3.12 Å, 2 Nd at 4.73 Å
Mn ×4 at 0.5000 0.5000 0.8643; neighbours 1 Mn at 2.32 Å, 12 Fe at 2.62–2.90 Å, 1 Nd at 3.12 Å
Fe ×8 at 0.7500 0.2500 0.7500; neighbours 8 Fe at 2.37–2.61 Å, 2 Mn at 2.62 Å, 2 Nd at 3.24 Å
Fe ×4 at 0.5000 0.7791 0.0000; neighbours 8 Fe at 2.46–2.73 Å, 2 Mn at 2.64 Å, 2 Nd at 3.02 Å
Fe ×4 at 0.0000 0.5000 0.2676; neighbours 8 Fe at 2.43–2.73 Å, 2 Mn at 2.62 Å, 2 Nd at 3.09 Å
Fe ×4 at 0.0000 0.3580 0.0000; neighbours 9 Fe at 2.41–2.64 Å, 4 Mn at 2.90 Å, 1 Nd at 3.04 Å
Volume 171.9 Å³ per formula unit, formation energy 18 kcal/mol